Mixtures of solids and their lowest-energy products at 0 K (computed, from a machine-learned potential)

MgSe + Ga: no products of lower energy found
NaF + YF3 = NaYF4   -19 ± 4 kJ/mol
IrF4 + PrF3: no products of lower energy found
GaF3 + MoF6: no products of lower energy found
IrF3 + TlF3: no products of lower energy found
PdSe + Li2Se: no products of lower energy found


Y2S3 + 2 Pm = Y + 2 PmS + YS
Formation energies (eV): Y2S3 −12.18; Pm 0.00; Y 0.00; PmS −4.79; YS −4.57.
ΔE = 1×(0.00) + 2×(−4.79) + 1×(−4.57) − 1×(−12.18) − 2×(0.00) = −1.97 ± 0.2 eV

Pm2Se3 + Ho = HoSe + 2 PmSe
Formation energies (eV): Pm2Se3 −11.17; Ho 0.00; HoSe −4.05; PmSe −4.36.
ΔE = 1×(−4.05) + 2×(−4.36) − 1×(−11.17) − 1×(0.00) = −1.60 ± 0.2 eV

BiI3 + EuI2: no products of lower energy found

AlF3 + NdF3: no products of lower energy found